Relaxed crystal structures (computed, ±1.2 kcal/mol per atom)

Cs2YAuF6
Space group Fm-3m (No. 225), 40 atoms in the conventional cell
Cell: a = 9.245 Å
Cs ×8 at 0.7500 0.2500 0.7500; neighbours 12 F at 3.27 Å
Y ×4 at 0.5000 0.0000 0.5000; neighbours 6 F at 2.15 Å
Au ×4 at 0.5000 0.0000 0.0000
F ×24 at 0.0000 0.5000 0.7328; neighbours 1 Y at 2.15 Å, 4 Cs at 3.27 Å
Volume 197.6 Å³ per formula unit, formation energy -688 kcal/mol

Cs2GaAuI6
Space group I4/mmm (No. 139), 20 atoms in the conventional cell
Cell: a = 8.317 Å, c = 11.452 Å
Cs ×4 at 0.0000 0.5000 0.7500; neighbours 12 I at 4.11–4.17 Å
Ga ×2 at 0.0000 0.0000 0.0000; neighbours 6 I at 2.69–3.12 Å
Au ×2 at 0.0000 0.0000 0.5000; neighbours 6 I at 2.60–3.19 Å
I ×4 at 0.5000 0.5000 0.2274; neighbours 1 Au at 2.60 Å, 1 Ga at 3.12 Å, 4 Cs at 4.17 Å
I ×8 at 0.2715 0.7285 0.5000; neighbours 1 Ga at 2.69 Å, 1 Au at 3.19 Å, 4 Cs at 4.11 Å
Volume 396.1 Å³ per formula unit, formation energy -206 kcal/mol

Cs3AuGe4
Space group Pmmn (No. 59), 16 atoms in the conventional cell, origin choice 2
Cell: a = 7.105 Å, b = 12.908 Å, c = 6.108 Å
Cs ×4 at 0.2500 0.0163 0.6585; neighbours 1 Au at 3.55 Å, 8 Ge at 3.65–4.06 Å, 9 Cs at 3.92–6.03 Å
Cs ×2 at 0.2500 0.2500 0.0670; neighbours 2 Au at 3.64 Å, 8 Ge at 3.74–4.07 Å, 8 Cs at 3.92–5.22 Å
Ge ×4 at 0.5588 0.2500 0.5626; neighbours 3 Ge at 2.55–2.72 Å, 1 Au at 2.62 Å, 6 Cs at 3.74–3.93 Å
Ge ×4 at 0.2500 0.6436 0.1660; neighbours 3 Ge at 2.55–2.75 Å, 1 Au at 2.61 Å, 6 Cs at 3.65–4.07 Å
Au ×2 at 0.2500 0.7500 0.8035; neighbours 4 Ge at 2.61 Å, 4 Cs at 3.55–3.64 Å
Volume 280.1 Å³ per formula unit, formation energy -51 kcal/mol